# Crystal structures (calculated, ±5 kJ/mol per atom)

Pb7TiN6
Space group Pbcn (No. 60), 56 atoms in the conventional cell
Cell: a = 12.228 Å, b = 7.074 Å, c = 12.702 Å
Ti ×4 at 0.0000 0.3383 0.7500
Pb ×8 at 0.0111 0.2601 0.0167
Pb ×8 at 0.2199 0.3177 0.6259
Pb ×8 at 0.2679 0.0356 0.8634
Pb ×4 at 0.0000 0.9195 0.7500
N ×8 at 0.1153 0.1625 0.7751
N ×8 at 0.1781 0.1989 0.4650
N ×8 at 0.4556 0.9604 0.6170
Volume 274.7 Å³ per formula unit, formation energy 509 kJ/mol

U2Se2O
Space group Amm2 (No. 38), 10 atoms in the conventional cell
Cell: a = 3.752 Å, b = 4.408 Å, c = 14.292 Å
U ×2 at 0.5000 0.0000 0.3870
U ×2 at 0.0000 0.5000 0.1332
Se ×2 at 0.5000 0.0000 0.1588
Se ×2 at 0.0000 0.5000 0.3363
O ×2 at 0.0000 0.0000 0.4849
Volume 118.2 Å³ per formula unit, formation energy -1012 kJ/mol

Sr3SiO5
Space group P4/ncc (No. 130), 36 atoms in the conventional cell, origin choice 2
Cell: a = 6.919 Å, c = 10.736 Å
Sr ×4 at 0.7500 0.7500 0.4911
Sr ×8 at 0.4378 0.9378 0.2500
Si ×4 at 0.7500 0.2500 0.5000
O ×4 at 0.7500 0.7500 0.7213
O ×16 at 0.1507 0.9085 0.0924
Volume 128.5 Å³ per formula unit, formation energy -2902 kJ/mol

* * *

# Crystal structure (±3 kJ/mol per atom)

### NaYF4
Space group P-6 (No. 174), 18 atoms in the conventional cell
Cell: a = 5.957 Å, c = 6.957 Å
Na ×2 at 0.0000 0.0000 0.7841; neighbours 9 F at 2.21–2.90 Å
Na ×1 at 0.3333 0.6667 0.0000; neighbours 9 F at 2.42–2.49 Å
Y ×2 at 0.6667 0.3333 0.2463; neighbours 9 F at 2.26–2.35 Å
Y ×1 at 0.3333 0.6667 0.5000; neighbours 9 F at 2.27–2.36 Å
F ×3 at 0.9107 0.3035 0.5000; neighbours 3 Y at 2.35 Å, 2 Na at 2.90 Å
F ×3 at 0.8924 0.2762 0.0000; neighbours 2 Y at 2.31 Å, 3 Na at 2.49–2.54 Å
F ×6 at 0.0746 0.6763 0.2640; neighbours 2 Na at 2.21–2.42 Å, 2 Y at 2.26 Å
Volume 71.3 Å³ per formula unit, formation energy −2322 kJ/mol